## Polymorphs of MnP3O9 (calculated, ±2 kcal/mol)

a) Cc, 177.0 Å³ per formula unit, energy above the lowest 7.6 kcal/mol; a = 11.311 Å, b = 6.528 Å, c = 9.591 Å, β = 91.1 °
   Mn: 6 O at 1.90–2.12 Å
   P: 4 O at 1.47–1.59 Å
   O: 1 to 2 P at 1.47–1.59 Å, 0 to 1 Mn at 1.90–2.12 Å
b) Pccn, 163.4 Å³ per formula unit, energy above the lowest 0.0 kcal/mol; a = 6.362 Å, b = 10.658 Å, c = 9.637 Å
   Mn: 6 O at 1.89–2.15 Å
   P: 4 O at 1.47–1.60 Å
   O: 1 to 2 P at 1.47–1.60 Å, 0 to 1 Mn at 1.89–2.15 Å
c) P2_12_12_1, 149.7 Å³ per formula unit, energy above the lowest 1.1 kcal/mol; a = 8.227 Å, b = 8.288 Å, c = 8.779 Å
   Mn: 6 O at 1.90–2.21 Å
   P: 4 O at 1.47–1.60 Å
   O: 1 to 2 P at 1.47–1.60 Å, 0 to 1 Mn at 1.90–2.21 Å

## Polymorphs of MnP4 (±3 kJ/mol)

A) C2/c, 71.9 Å³ per formula unit, relative energy 1.4 kJ/mol; a = 10.478 Å, b = 5.080 Å, c = 21.681 Å, β = 94.7 °
   Mn: 6 P at 2.21–2.40 Å, 1 to 2 Mn at 2.91–3.73 Å
   P: 2 to 3 P at 2.17–2.27 Å, 1 to 2 Mn at 2.21–2.40 Å
B) C2/c, 74.0 Å³ per formula unit, relative energy 20.1 kJ/mol; a = 5.107 Å, b = 10.556 Å, c = 10.996 Å, β = 93.4 °
   Mn: 6 P at 2.23–2.36 Å, 2 Mn at 3.37 Å
   P: 2 to 3 P at 2.19–2.26 Å, 1 to 2 Mn at 2.23–2.36 Å
C) P-1, 72.2 Å³ per formula unit, relative energy 0.0 kJ/mol; a = 5.091 Å, b = 5.812 Å, c = 5.840 Å, α = 69.0 °, β = 64.2 °, γ = 86.1 °
   Mn: 6 P at 2.22–2.33 Å, 2 Mn at 2.90–3.70 Å
   P: 2 to 3 P at 2.17–2.26 Å, 1 to 2 Mn at 2.22–2.33 Å
D) P2_1/c, 73.4 Å³ per formula unit, relative energy 26.8 kJ/mol; a = 4.792 Å, b = 13.541 Å, c = 6.944 Å, β = 102.3 °
   Mn: 6 P at 2.20–2.39 Å, 1 to 2 Mn at 3.28 Å
   P: 2 to 3 P at 2.17–2.27 Å, 1 to 2 Mn at 2.20–2.39 Å
E) Cc, 72.2 Å³ per formula unit, relative energy 1.1 kJ/mol; a = 5.092 Å, b = 10.504 Å, c = 10.830 Å, β = 94.0 °
   Mn: 6 P at 2.20–2.38 Å, 2 Mn at 2.90–3.71 Å
   P: 2 to 3 P at 2.17–2.25 Å, 1 to 2 Mn at 2.20–2.38 Å
F) P-1, 72.2 Å³ per formula unit, relative energy 0.3 kJ/mol; a = 5.092 Å, b = 5.829 Å, c = 16.260 Å, α = 89.2 °, β = 85.0 °, γ = 64.4 °
   Mn: 6 P at 2.21–2.36 Å, 2 Mn at 2.89–3.73 Å
   P: 2 to 3 P at 2.17–2.25 Å, 1 to 2 Mn at 2.21–2.36 Å